## Crystal structures (calculated, ±1.2 kcal/mol per atom)

Rb4CO4
Space group I-42m (No. 121), 18 atoms in the conventional cell
Cell: a = 5.671 Å, c = 10.314 Å
Rb ×8 at 0.2978 0.7022 0.8555
C ×2 at 0.0000 0.0000 0.0000
O ×8 at 0.6439 0.3561 0.5821
Volume 165.8 Å³ per formula unit, formation energy -309 kcal/mol
Same arrangement of atoms: K4CO4

NSF
Space group R-3 (No. 148), 54 atoms in the conventional cell
Cell: a = 10.087 Å, c = 9.190 Å
S ×18 at 0.8413 0.4751 0.6443
N ×18 at 0.8005 0.3026 0.6698
F ×18 at 0.1779 0.7007 0.8021
Volume 45.0 Å³ per formula unit, formation energy -18 kcal/mol

Mg3Si4
Space group Pm (No. 6), 14 atoms in the conventional cell
Cell: a = 7.347 Å, b = 3.413 Å, c = 9.931 Å, β = 91.37 °
Mg ×1 at 0.3070 0.5000 0.6578
Mg ×1 at 0.8370 0.0000 0.0075
Mg ×1 at 0.7630 0.0000 0.2946
Mg ×1 at 0.2331 0.5000 0.9545
Mg ×1 at 0.1408 0.0000 0.4202
Mg ×1 at 0.6371 0.0000 0.5682
Si ×1 at 0.9427 0.5000 0.5906
Si ×1 at 0.4613 0.5000 0.3704
Si ×1 at 0.5066 0.0000 0.8271
Si ×1 at 0.5469 0.5000 0.1262
Si ×1 at 0.0434 0.5000 0.1909
Si ×1 at 0.0163 0.0000 0.7647
Si ×1 at 0.3187 0.0000 0.1887
Si ×1 at 0.7459 0.5000 0.7918
Volume 124.5 Å³ per formula unit, formation energy 30 kcal/mol

CsCuCrF6
Space group Imma (No. 74), 36 atoms in the conventional cell
Cell: a = 7.054 Å, b = 7.340 Å, c = 10.476 Å
Cs ×4 at 0.0000 0.2500 0.1200
Cr ×4 at 0.5000 0.0000 0.0000
Cu ×4 at 0.2500 0.7500 0.2500
F ×4 at 0.5000 0.2500 0.0552
F ×4 at 0.0000 0.7500 0.1857
F ×16 at 0.3082 0.4558 0.8787
Volume 135.6 Å³ per formula unit, formation energy -560 kcal/mol

NaAlH12S2O14
Space group P2_1/c (No. 14), 120 atoms in the conventional cell
Cell: a = 6.032 Å, b = 25.222 Å, c = 7.350 Å, β = 94.67 °
Na ×4 at 0.1954 0.5533 0.6131
Al ×4 at 0.6789 0.6443 0.1401
H ×4 at 0.3085 0.6784 0.0221
H ×4 at 0.4251 0.7248 0.1442
H ×4 at 0.4108 0.5671 0.1428
H ×4 at 0.5110 0.5686 0.9441
H ×4 at 0.6928 0.5921 0.4353
H ×4 at 0.4931 0.6340 0.4304
H ×4 at 0.6260 0.6815 0.8149
H ×4 at 0.8838 0.6628 0.8580
H ×4 at 0.9164 0.7044 0.3587
H ×4 at 0.9213 0.7290 0.1607
H ×4 at 0.0324 0.5831 0.2239
H ×4 at 0.9292 0.5753 0.0231
S ×4 at 0.2160 0.6837 0.6437
S ×4 at 0.7535 0.5199 0.7046
O ×4 at 0.0487 0.7209 0.5593
O ×4 at 0.1439 0.6638 0.8185
O ×4 at 0.2440 0.6391 0.5191
O ×4 at 0.4308 0.7117 0.6804
O ×4 at 0.7434 0.4611 0.7040
O ×4 at 0.5391 0.5411 0.7526
O ×4 at 0.7980 0.5368 0.5180
O ×4 at 0.9356 0.5385 0.8332
O ×4 at 0.4193 0.6860 0.1240
O ×4 at 0.4902 0.5885 0.0571
O ×4 at 0.6381 0.6263 0.3825
O ×4 at 0.7319 0.6621 0.9000
O ×4 at 0.8484 0.7021 0.2324
O ×4 at 0.9284 0.5988 0.1305
Volume 278.6 Å³ per formula unit, formation energy -1072 kcal/mol

K2CrH5C4N4S4O3
Space group P-1 (No. 2), 92 atoms in the conventional cell
Cell: a = 10.229 Å, b = 12.531 Å, c = 12.657 Å, α = 66.34 °, β = 84.24 °, γ = 77.90 °
K ×2 at 0.8216 0.0762 0.8625
K ×2 at 0.2677 0.8115 0.6762
K ×2 at 0.4643 0.3932 0.8366
K ×2 at 0.0303 0.2758 0.5196
Cr ×2 at 0.3957 0.0977 0.5145
Cr ×2 at 0.1096 0.4266 0.9570
H ×2 at 0.5230 0.9210 0.6727
H ×2 at 0.8901 0.5363 0.8629
H ×2 at 0.0462 0.2422 0.7899
H ×2 at 0.9211 0.3338 0.7372
H ×2 at 0.9845 0.8008 0.6945
H ×2 at 0.0137 0.6664 0.7630
H ×2 at 0.4765 0.6255 0.6073
H ×2 at 0.3534 0.5838 0.5911
H ×2 at 0.5686 0.1261 0.0159
H ×2 at 0.5121 0.1247 0.9098
C ×2 at 0.2879 0.3636 0.3394
C ×2 at 0.1738 0.0167 0.4210
C ×2 at 0.2788 0.1196 0.7399
C ×2 at 0.5795 0.2164 0.6012
C ×2 at 0.9467 0.2219 0.0327
C ×2 at 0.3227 0.5894 0.9208
C ×2 at 0.1670 0.4462 0.6999
C ×2 at 0.3151 0.1970 0.0947
S ×2 at 0.2460 0.4994 0.2459
S ×2 at 0.0617 0.9888 0.3581
S ×2 at 0.2711 0.1381 0.8601
S ×2 at 0.6504 0.2951 0.6454
S ×2 at 0.8780 0.1050 0.0942
S ×2 at 0.4457 0.6594 0.9001
S ×2 at 0.1879 0.4682 0.5642
S ×2 at 0.3963 0.0668 0.1749
N ×2 at 0.3187 0.2659 0.4069
N ×2 at 0.2523 0.0403 0.4657
N ×2 at 0.2822 0.1086 0.6513
N ×2 at 0.5298 0.1626 0.5639
N ×2 at 0.9957 0.3063 0.9874
N ×2 at 0.2353 0.5380 0.9311
N ×2 at 0.1556 0.4305 0.7981
N ×2 at 0.2579 0.2901 0.0343
O ×2 at 0.4786 0.9316 0.6036
O ×2 at 0.9566 0.5581 0.8968
O ×2 at 0.9677 0.2552 0.7462
O ×2 at 0.0322 0.7279 0.6889
O ×2 at 0.3961 0.5999 0.6467
O ×2 at 0.5757 0.1584 0.9326
Volume 363.2 Å³ per formula unit, formation energy -333 kcal/mol

CuTm2B4O10
Space group P2_1/c (No. 14), 34 atoms in the conventional cell
Cell: a = 4.513 Å, b = 7.188 Å, c = 9.265 Å, β = 90.47 °
Tm ×4 at 0.4974 0.3969 0.3346
Cu ×2 at 0.5000 0.0000 0.5000
B ×4 at 0.9643 0.2672 0.5816
B ×4 at 0.9691 0.5979 0.1618
O ×4 at 0.1641 0.1664 0.2006
O ×4 at 0.7328 0.1101 0.0415
O ×4 at 0.2857 0.9091 0.6652
O ×4 at 0.8215 0.0889 0.6390
O ×4 at 0.8511 0.7807 0.5454
Volume 150.3 Å³ per formula unit, formation energy -1167 kcal/mol

Ca2BiWO6
Space group Pc (No. 7), 20 atoms in the conventional cell
Cell: a = 5.442 Å, b = 5.902 Å, c = 10.541 Å, β = 120.51 °
Ca ×2 at 0.7892 0.2663 0.7857
Ca ×2 at 0.2176 0.7762 0.7139
Bi ×2 at 0.0434 0.2787 0.4923
W ×2 at 0.5157 0.2419 0.0095
O ×2 at 0.2002 0.5161 0.8762
O ×2 at 0.7701 0.9730 0.6317
O ×2 at 0.8126 0.4142 0.0105
O ×2 at 0.1846 0.9023 0.4880
O ×2 at 0.5292 0.5836 0.6641
O ×2 at 0.4373 0.1168 0.8280
Volume 145.8 Å³ per formula unit, formation energy -555 kcal/mol